# Relaxed crystal structures (calculated, from a machine-learned potential, ±1.5 kcal/mol per atom)

PuTcB2
Space group Pnma (No. 62), 16 atoms in the conventional cell
Cell: a = 5.826 Å, b = 5.346 Å, c = 6.389 Å
Pu ×4 at 0.0045 0.2500 0.6614; neighbours 8 B at 2.63–2.92 Å, 7 Tc at 2.89–3.51 Å, 4 Pu at 3.13–3.38 Å
Tc ×4 at 0.1860 0.2500 0.1845; neighbours 6 B at 2.26–2.29 Å, 7 Pu at 2.89–3.51 Å, 2 Tc at 3.03 Å
B ×8 at 0.3691 0.0811 0.4630; neighbours 2 B at 1.81 Å, 3 Tc at 2.26–2.29 Å, 4 Pu at 2.63–2.92 Å
Volume 49.7 Å³ per formula unit, formation energy -47 kcal/mol

RbB
Space group Fm-3m (No. 225), 8 atoms in the conventional cell
Cell: a = 6.619 Å
Rb ×4 at 0.5000 0.5000 0.5000; neighbours 6 B at 3.31 Å, 12 Rb at 4.68 Å
B ×4 at 0.0000 0.0000 0.0000; neighbours 6 Rb at 3.31 Å
Volume 72.5 Å³ per formula unit, formation energy 96 kcal/mol
Same arrangement of atoms: TmP, NdBi, NdTe, PuBi